Crystal structure (calculated, machine-learned potential, ±0.03 eV per atom)

### Bi7NbO13
Space group P1 (No. 1), 21 atoms in the conventional cell
Cell: a = 3.721 Å, b = 3.944 Å, c = 22.010 Å, α = 85.89 °, β = 88.94 °, γ = 89.21 °
Nb ×1 at 0.6327 0.6894 0.8772; neighbours 6 O at 1.90–2.39 Å
Bi ×1 at 0.9765 0.8778 0.0035; neighbours 6 O at 2.13–2.71 Å
Bi ×1 at 0.3875 0.2957 0.1405; neighbours 4 O at 2.05–2.40 Å
Bi ×1 at 0.8687 0.7132 0.2606; neighbours 4 O at 2.07–2.36 Å
Bi ×1 at 0.3798 0.1442 0.3936; neighbours 6 O at 2.12–2.53 Å
Bi ×1 at 0.8967 0.4961 0.5112; neighbours 5 O at 2.14–2.49 Å
Bi ×1 at 0.5782 0.8869 0.6401; neighbours 5 O at 2.14–2.57 Å
Bi ×1 at 0.1147 0.2871 0.7576; neighbours 8 O at 2.28–2.72 Å
O ×1 at 0.8805 0.5608 0.1589; neighbours 3 Bi at 2.18–2.36 Å
O ×1 at 0.3989 0.5564 0.0567; neighbours 3 Bi at 2.05–2.71 Å
O ×1 at 0.3735 0.4451 0.2444; neighbours 3 Bi at 2.18–2.40 Å
O ×1 at 0.8629 0.4551 0.3456; neighbours 3 Bi at 2.07–2.48 Å
O ×1 at 0.3526 0.5605 0.4494; neighbours 4 Bi at 2.12–2.53 Å
O ×1 at 0.8606 0.0713 0.4566; neighbours 4 Bi at 2.14–2.49 Å
O ×1 at 0.2475 0.2049 0.5776; neighbours 2 Bi at 2.18–2.22 Å
O ×1 at 0.6230 0.2986 0.6975; neighbours 4 Bi at 2.14–2.57 Å
O ×1 at 0.1382 0.8115 0.7034; neighbours 4 Bi at 2.14–2.53 Å
O ×1 at 0.0930 0.7772 0.8383; neighbours 2 Nb at 1.93–2.21 Å, 2 Bi at 2.59–2.72 Å
O ×1 at 0.5952 0.2720 0.8402; neighbours 2 Nb at 1.90–2.39 Å, 2 Bi at 2.57–2.63 Å
O ×1 at 0.4351 0.9406 0.9445; neighbours 1 Nb at 1.97 Å, 2 Bi at 2.13–2.42 Å
O ×1 at 0.9012 0.4788 0.9449; neighbours 1 Nb at 1.94 Å, 2 Bi at 2.13–2.63 Å
Volume 322.1 Å³ per formula unit, formation energy -28.46 eV per formula unit